## Relaxed crystal structures (computed, machine-learned potential, ±5 kJ/mol per atom)

### MgTb3
Space group P4/mmm (No. 123), 4 atoms in the conventional cell
Cell: a = 3.586 Å, c = 9.062 Å
Tb ×2 at 0.5000 0.5000 0.7682
Tb ×1 at 0.0000 0.0000 0.5000
Mg ×1 at 0.0000 0.0000 0.0000
Volume 116.6 Å³ per formula unit, formation energy -15 kJ/mol

---

### Nb4Co4Si7
Space group I4/mmm (No. 139), 60 atoms in the conventional cell
Cell: a = 12.506 Å, c = 4.965 Å
Nb ×8 at 0.0000 0.8087 0.5000
Nb ×8 at 0.6339 0.6339 0.5000
Co ×16 at 0.1489 0.6489 0.7500
Si ×8 at 0.2918 0.2918 0.0000
Si ×8 at 0.0000 0.5941 0.5000
Si ×4 at 0.0000 0.0000 0.2493
Si ×8 at 0.0000 0.2965 0.0000
Volume 194.1 Å³ per formula unit, formation energy -969 kJ/mol

---

### VH10NSeO9
Space group P2_1 (No. 4), 44 atoms in the conventional cell
Cell: a = 6.389 Å, b = 9.895 Å, c = 6.735 Å, β = 108.19 °
V ×2 at 0.6178 0.9975 0.3934
H ×2 at 0.7655 0.2116 0.6871
H ×2 at 0.1115 0.8351 0.9255
H ×2 at 0.9806 0.8592 0.6968
H ×2 at 0.6789 0.2647 0.2605
H ×2 at 0.7979 0.0830 0.8170
H ×2 at 0.5347 0.7635 0.6672
H ×2 at 0.1896 0.2204 0.7817
H ×2 at 0.2347 0.0535 0.8155
H ×2 at 0.3922 0.1642 0.9840
H ×2 at 0.4129 0.1500 0.7426
Se ×2 at 0.0741 0.0047 0.2717
N ×2 at 0.3074 0.1471 0.8297
O ×2 at 0.4575 0.4401 0.8429
O ×2 at 0.3187 0.3615 0.4602
O ×2 at 0.4431 0.7078 0.7270
O ×2 at 0.2997 0.6226 0.3112
O ×2 at 0.9257 0.0519 0.4221
O ×2 at 0.3260 0.0332 0.4300
O ×2 at 0.0190 0.0979 0.0657
O ×2 at 0.9561 0.3445 0.7837
O ×2 at 0.1286 0.8661 0.7949
Volume 202.2 Å³ per formula unit, formation energy -2419 kJ/mol